# Ternary oxides from SnO2 and oxides of the alkaline earth metals (computed, machine-learned potential, ±0.12 eV)

- Mg: reaction 2 MgO + SnO2 -> Mg2SnO4, reaction energy per formula unit formed 0.03 eV
- Ca: reaction 2 CaO + SnO2 -> Ca2SnO4, reaction energy per formula unit formed -0.66 eV
- Sr: reaction 2 SrO + SnO2 -> Sr2SnO4, reaction energy per formula unit formed -1.02 eV
- Ba: reaction 2 BaO + SnO2 -> Ba2SnO4, reaction energy per formula unit formed -1.70 eV

# Ternary oxides from As2O5 and oxides of group 13 (±0.1 eV)

element: B, Al, Ga, Tl
reaction: B2O3 + As2O5 -> 2 BAsO4, Al2O3 + As2O5 -> 2 AlAsO4, Ga2O3 + As2O5 -> 2 GaAsO4, Tl2O3 + As2O5 -> 2 TlAsO4
reaction energy per formula unit formed (eV): -0.37, -0.57, -0.49, -0.53

# Ternary oxides from Nd2O3 and oxides of the pnictogens (±2 kcal/mol)

element  reaction                  energy per formula unit of product (kcal/mol)  change in volume (%)
P        P2O5 + Nd2O3 ⟶ 2 NdPO4    -70                                            -11.6
As       As2O5 + Nd2O3 ⟶ 2 NdAsO4  -50                                            -10.8
Sb       Sb2O5 + Nd2O3 ⟶ 2 NdSbO4  -30                                            -3.9

# Ternary oxides from Na2O and oxides of the pnictogens (±3 kcal/mol)

| element | reaction | reaction energy per formula unit formed (kcal/mol) | change in volume (%) |
| --- | --- | --- | --- |
| P | P2O5 + 3 Na2O ⟶ 2 Na3PO4 | -128 | -4.8 |
| As | As2O5 + 3 Na2O ⟶ 2 Na3AsO4 | -109 | 11.6 |
| Sb | Sb2O5 + 3 Na2O ⟶ 2 Na3SbO4 | -83 | -5.6 |

# Ternary oxides from Ta2O5 and oxides of the alkaline earth metals (±0.18 eV)

element,reaction,reaction energy per formula unit formed (eV)
Ca,2 CaO + Ta2O5 → Ca2Ta2O7,-2.00
Sr,2 SrO + Ta2O5 → Sr2Ta2O7,-3.16
Ba,2 BaO + Ta2O5 → Ba2Ta2O7,-3.65

# Crystal structures (±0.7 kcal/mol per atom)

Mg14BCO16
Space group Pmm2 (No. 25), 32 atoms in the conventional cell
Cell: a = 8.238 Å, b = 8.676 Å, c = 4.151 Å
Mg ×1 at 0.5000 0.0000 0.0015
Mg ×1 at 0.0000 0.0000 0.0018
Mg ×2 at 0.7412 0.5000 0.5043
Mg ×2 at 0.7497 0.0000 0.5039
Mg ×2 at 0.5000 0.7547 0.4996
Mg ×2 at 0.0000 0.7580 0.5019
Mg ×4 at 0.7469 0.7507 0.0045
B ×1 at 0.5000 0.5000 0.9179
C ×1 at 0.0000 0.5000 0.0217
O ×2 at 0.5000 0.7699 0.0010
O ×2 at 0.0000 0.7659 0.0000
O ×4 at 0.7523 0.7395 0.5056
O ×1 at 0.5000 0.5000 0.5815
O ×1 at 0.0000 0.5000 0.3340
O ×1 at 0.5000 0.0000 0.5016
O ×1 at 0.0000 0.0000 0.5016
O ×2 at 0.6609 0.5000 0.0342
O ×2 at 0.7509 0.0000 0.0039
Volume 296.7 Å³ per formula unit, formation energy -2044 kcal/mol

---

Ca4Nb2O9
Space group P-1 (No. 2), 60 atoms in the conventional cell
Cell: a = 7.993 Å, b = 9.712 Å, c = 11.260 Å, α = 72.37 °, β = 88.51 °, γ = 66.90 °
Ca ×2 at 0.6628 0.6701 0.8347
Ca ×2 at 0.5444 0.3706 0.8988
Ca ×2 at 0.3018 0.9894 0.7569
Ca ×2 at 0.0350 0.3638 0.9119
Ca ×2 at 0.2284 0.0125 0.2300
Ca ×1 at 0.0000 0.0000 0.0000
Ca ×1 at 0.0000 0.0000 0.5000
Ca ×2 at 0.8836 0.6875 0.5630
Ca ×2 at 0.6264 0.3121 0.4322
Nb ×2 at 0.3390 0.3406 0.6654
Nb ×2 at 0.1633 0.6833 0.8255
Nb ×2 at 0.8487 0.3264 0.6733
Nb ×1 at 0.5000 0.0000 0.0000
Nb ×1 at 0.5000 0.0000 0.5000
O ×2 at 0.4076 0.6490 0.7768
O ×2 at 0.2448 0.4378 0.7887
O ×2 at 0.6190 0.8864 0.6708
O ×2 at 0.4706 0.1332 0.8093
O ×2 at 0.1105 0.2655 0.6736
O ×2 at 0.8083 0.5127 0.7150
O ×2 at 0.4886 0.8313 0.9452
O ×2 at 0.2327 0.0875 0.0002
O ×2 at 0.0534 0.3519 0.1184
O ×2 at 0.8338 0.2195 0.8391
O ×2 at 0.7183 0.4509 0.0017
O ×2 at 0.0921 0.8839 0.8446
O ×2 at 0.7252 0.0138 0.4426
O ×2 at 0.5797 0.7909 0.4562
O ×2 at 0.9336 0.2348 0.3483
O ×2 at 0.8091 0.4782 0.4787
O ×2 at 0.4593 0.6012 0.3537
O ×2 at 0.1599 0.8332 0.3912
Volume 190.5 Å³ per formula unit, formation energy -1121 kcal/mol

---

Na5BaCa7P6O24F3
Space group P1 (No. 1), 92 atoms in the conventional cell
Cell: a = 7.037 Å, b = 12.207 Å, c = 14.201 Å, α = 81.54 °, β = 75.96 °, γ = 89.97 °
Ba: neighbours 12 O at 2.77–3.46 Å
Na: neighbours 4 to 5 O at 2.21–2.97 Å, 2 F at 2.20–2.77 Å
Ca: neighbours 5 to 7 O at 2.29–3.14 Å, 1 to 2 F at 2.23–2.54 Å
P: neighbours 4 O at 1.51–1.58 Å
O: neighbours 1 P at 1.51–1.58 Å, 0 to 3 Na at 2.21–2.97 Å, 0 to 3 Ca at 2.29–3.14 Å, 0 to 1 Ba at 2.77–3.46 Å
F: neighbours 1 to 4 Ca at 2.23–2.54 Å, 2 to 5 Na at 2.20–2.77 Å
Volume 584.9 Å³ per formula unit, formation energy -3363 kcal/mol